AAlO3 (P6_3/mmc), A = Er, Tm, Yb and Lu (calculated, ±3 kJ/mol per atom)

| compound | a (Å) | c (Å) | A–O distance (Å) | formation energy from the elements (kJ/mol) |
| --- | --- | --- | --- | --- |
| ErAlO3 | 3.424 | 11.327 | 2.23 | -1763 |
| TmAlO3 | 3.403 | 11.354 | 2.22 | -1767 |
| YbAlO3 | 3.387 | 11.372 | 2.21 | -1710 |
| LuAlO3 | 3.370 | 11.397 | 2.20 | -1776 |

Lowest-energy products of mixtures of solids, 0 K

Al2O3 + Fe2O3: no products of lower energy found
4 CoF3 + Pt ⟶ 3 CoF2 + CoPtF6   -2.26 ± 0.3 eV
YbF3 + AuF3: no products of lower energy found